Crystal structure (calculated, ±0.7 kcal/mol per atom)

### BaSrMnWO6
Space group F-43m (No. 216), 40 atoms in the conventional cell
Cell: a = 8.089 Å
Ba ×4 at 0.5000 0.0000 0.0000; neighbours 12 O at 2.86 Å
Sr ×4 at 0.0000 0.0000 0.0000; neighbours 12 O at 2.86 Å
Mn ×4 at 0.7500 0.2500 0.2500; neighbours 6 O at 2.13 Å
W ×4 at 0.7500 0.2500 0.7500; neighbours 6 O at 1.91 Å
O ×24 at 0.5133 0.7500 0.2500; neighbours 1 W at 1.91 Å, 1 Mn at 2.13 Å, 2 Sr at 2.86 Å, 2 Ba at 2.86 Å
Volume 132.3 Å³ per formula unit, formation energy -649 kcal/mol

---

Crystal structures (±0.05 eV/atom)

CsSr3
Space group Fm-3m (No. 225), 16 atoms in the conventional cell
Cell: a = 9.997 Å
Cs ×4 at 0.0000 0.0000 0.0000; neighbours 14 Sr at 4.33–5.00 Å
Sr ×8 at 0.2500 0.7500 0.7500; neighbours 4 Sr at 4.33 Å, 4 Cs at 4.33 Å
Sr ×4 at 0.5000 0.0000 0.0000; neighbours 8 Sr at 4.33 Å, 6 Cs at 5.00 Å
Volume 249.8 Å³ per formula unit, formation energy 0.153 eV/atom
Same arrangement of atoms: PtGa3, Li3Ag, OsGe3, PuAu3

---

Nd8AlSi3N3O15
Space group P1 (No. 1), 60 atoms in the conventional cell
Cell: a = 8.712 Å, b = 10.556 Å, c = 10.746 Å, α = 64.49 °, β = 84.62 °, γ = 83.26 °
Nd ×1 at 0.6909 0.0455 0.0811; neighbours 6 O at 2.23–2.79 Å, 1 N at 2.32 Å
Nd ×1 at 0.8834 0.6639 0.0278; neighbours 5 O at 2.31–2.68 Å, 2 N at 2.40–2.67 Å
Nd ×1 at 0.4474 0.3696 0.1486; neighbours 6 O at 2.19–2.88 Å, 1 N at 2.90 Å
Nd ×1 at 0.8726 0.0348 0.4213; neighbours 7 O at 2.22–3.03 Å, 1 N at 2.41 Å
Nd ×1 at 0.0812 0.8151 0.2853; neighbours 5 O at 2.18–3.34 Å, 1 N at 2.34 Å
Nd ×1 at 0.5607 0.5959 0.3350; neighbours 7 O at 2.24–3.23 Å
Nd ×1 at 0.0498 0.3898 0.3934; neighbours 9 O at 2.31–3.24 Å
Nd ×1 at 0.5382 0.1894 0.5694; neighbours 7 O at 2.34–2.74 Å
Nd ×1 at 0.3576 0.0042 0.3321; neighbours 7 O at 2.23–2.62 Å
Nd ×1 at 0.0397 0.5893 0.6342; neighbours 5 O at 2.26–2.60 Å, 1 N at 2.56 Å
Nd ×1 at 0.4457 0.4191 0.7518; neighbours 5 O at 2.27–2.61 Å, 1 N at 2.48 Å, 1 Si at 2.95 Å
Nd ×1 at 0.8944 0.2148 0.7668; neighbours 8 O at 2.37–3.34 Å, 1 N at 2.60 Å
Nd ×1 at 0.1647 0.9482 0.6776; neighbours 4 O at 2.24–2.65 Å, 3 N at 2.36–3.18 Å
Nd ×1 at 0.5711 0.7811 0.6825; neighbours 5 O at 2.22–2.57 Å, 3 N at 2.57–3.35 Å
Nd ×1 at 0.0514 0.3452 0.0279; neighbours 7 O at 2.42–2.61 Å, 1 N at 2.62 Å
Nd ×1 at 0.4155 0.8945 0.9389; neighbours 5 O at 2.31–3.05 Å, 3 N at 2.40–2.72 Å
Al ×1 at 0.1374 0.0789 0.9938; neighbours 2 O at 1.78–1.98 Å, 1 N at 1.89 Å
Al ×1 at 0.7753 0.3712 0.2317; neighbours 3 O at 1.74–1.77 Å, 1 N at 1.83 Å
Si ×1 at 0.2203 0.6418 0.0905; neighbours 3 O at 1.62–1.65 Å, 1 N at 1.73 Å
Si ×1 at 0.2398 0.2238 0.7376; neighbours 2 O at 1.69–1.73 Å, 1 N at 1.75 Å, 1 Nd at 2.95 Å
Si ×1 at 0.7230 0.7923 0.4092; neighbours 2 O at 1.73 Å, 1 N at 1.75 Å
Si ×1 at 0.2393 0.6121 0.8485; neighbours 2 O at 1.67–1.68 Å, 2 N at 1.68–1.70 Å
Si ×1 at 0.7344 0.4250 0.8970; neighbours 3 O at 1.61–1.65 Å, 1 N at 1.69 Å
Si ×1 at 0.7753 0.9512 0.7855; neighbours 2 O at 1.67–1.69 Å, 1 N at 1.79 Å
N ×1 at 0.7610 0.4363 0.0450; neighbours 1 Si at 1.69 Å, 1 Al at 1.83 Å, 3 Nd at 2.62–2.90 Å
N ×1 at 0.8290 0.9204 0.2782; neighbours 1 Si at 1.75 Å, 3 Nd at 2.32–2.41 Å
N ×1 at 0.1582 0.0630 0.8242; neighbours 1 Si at 1.75 Å, 1 Al at 1.89 Å, 3 Nd at 2.36–2.72 Å
N ×1 at 0.2958 0.6517 0.6828; neighbours 1 Si at 1.68 Å, 4 Nd at 2.48–3.18 Å
N ×1 at 0.2741 0.7239 0.9166; neighbours 2 Si at 1.70–1.73 Å, 3 Nd at 2.40–3.35 Å
N ×1 at 0.6703 0.8021 0.8904; neighbours 1 O at 1.52 Å, 1 Si at 1.79 Å, 3 Nd at 2.40–2.57 Å
O ×1 at 0.9442 0.2574 0.2635; neighbours 1 Al at 1.75 Å, 3 Nd at 2.34–2.64 Å
O ×1 at 0.6571 0.2876 0.9018; neighbours 1 Si at 1.65 Å, 3 Nd at 2.44–2.64 Å
O ×1 at 0.6665 0.8123 0.0276; neighbours 1 N at 1.52 Å, 4 Nd at 2.31–3.23 Å
O ×1 at 0.0824 0.7515 0.1091; neighbours 1 Si at 1.63 Å, 2 Nd at 2.26–2.45 Å
O ×1 at 0.1343 0.4945 0.1437; neighbours 1 Si at 1.65 Å, 4 Nd at 2.50–2.88 Å
O ×1 at 0.3777 0.6035 0.1738; neighbours 1 Si at 1.62 Å, 3 Nd at 2.43–3.05 Å
O ×1 at 0.5044 0.1555 0.1651; neighbours 3 Nd at 2.19–2.23 Å
O ×1 at 0.6057 0.3109 0.3288; neighbours 1 Al at 1.74 Å, 3 Nd at 2.30–3.02 Å
O ×1 at 0.4761 0.8592 0.1978; neighbours 1 O at 1.50 Å, 4 Nd at 2.58–2.74 Å
O ×1 at 0.3641 0.7885 0.3156; neighbours 1 O at 1.50 Å, 3 Nd at 2.35–2.48 Å
O ×1 at 0.8110 0.5203 0.2568; neighbours 1 Al at 1.77 Å, 3 Nd at 2.34–2.56 Å
O ×1 at 0.3230 0.1357 0.4745; neighbours 1 O at 1.49 Å, 4 Nd at 2.45–3.24 Å
O ×1 at 0.8270 0.7513 0.5533; neighbours 1 Si at 1.73 Å, 4 Nd at 2.32–3.34 Å
O ×1 at 0.9806 0.1532 0.5575; neighbours 1 O at 1.49 Å, 4 Nd at 2.46–2.62 Å
O ×1 at 0.2701 0.2474 0.3396; neighbours 1 O at 1.49 Å, 3 Nd at 2.42–2.62 Å
O ×1 at 0.8396 0.2544 0.5340; neighbours 1 O at 1.49 Å, 4 Nd at 2.43–3.02 Å
O ×1 at 0.0696 0.5921 0.4221; neighbours 3 Nd at 2.18–2.31 Å
O ×1 at 0.5379 0.4201 0.5467; neighbours 3 Nd at 2.24–2.34 Å
O ×1 at 0.1106 0.9296 0.4479; neighbours 4 Nd at 2.22–2.65 Å
O ×1 at 0.1066 0.3423 0.6343; neighbours 1 Si at 1.69 Å, 3 Nd at 2.39–2.60 Å
O ×1 at 0.5766 0.8984 0.4478; neighbours 1 Si at 1.74 Å, 3 Nd at 2.28–3.03 Å
O ×1 at 0.3104 0.4495 0.9491; neighbours 1 Si at 1.67 Å, 3 Nd at 2.33–2.54 Å
O ×1 at 0.7259 0.9808 0.6286; neighbours 1 Si at 1.67 Å, 3 Nd at 2.34–2.46 Å
O ×1 at 0.6655 0.0812 0.8129; neighbours 1 Si at 1.69 Å, 4 Nd at 2.47–2.94 Å
O ×1 at 0.4138 0.9599 0.7039; neighbours 4 Nd at 2.24–2.54 Å
O ×1 at 0.6167 0.5489 0.7967; neighbours 1 Si at 1.61 Å, 2 Nd at 2.22–2.35 Å
O ×1 at 0.9016 0.4191 0.8137; neighbours 1 Si at 1.64 Å, 3 Nd at 2.34–2.53 Å
O ×1 at 0.9385 0.1389 0.0038; neighbours 1 Al at 1.78 Å, 3 Nd at 2.37–2.61 Å
O ×1 at 0.2173 0.2646 0.8781; neighbours 1 Si at 1.73 Å, 1 Al at 1.98 Å, 3 Nd at 2.42–3.34 Å
O ×1 at 0.0475 0.5973 0.8672; neighbours 1 Si at 1.68 Å, 3 Nd at 2.42–2.55 Å
Volume 442.4 Å³ per formula unit, formation energy -2.724 eV/atom

---

Na5Hf2F13
Space group C2/m (No. 12), 40 atoms in the conventional cell
Cell: a = 11.508 Å, b = 5.467 Å, c = 8.359 Å, β = 97.28 °
Na ×4 at 0.7773 0.0000 0.8461; neighbours 8 F at 2.36–2.48 Å
Na ×2 at 0.5000 0.0000 0.0000; neighbours 8 F at 2.28–2.56 Å
Na ×4 at 0.8358 0.5000 0.5719; neighbours 6 F at 2.28–2.34 Å
Hf ×4 at 0.5729 0.5000 0.7437; neighbours 7 F at 2.03–2.10 Å
F ×8 at 0.6810 0.7372 0.6430; neighbours 1 Hf at 2.05 Å, 3 Na at 2.29–2.39 Å
F ×8 at 0.6333 0.2747 0.9300; neighbours 1 Hf at 2.04 Å, 3 Na at 2.28–2.41 Å
F ×8 at 0.9381 0.2380 0.7496; neighbours 1 Hf at 2.03 Å, 3 Na at 2.28–2.56 Å
F ×2 at 0.5000 0.5000 0.5000; neighbours 2 Hf at 2.10 Å
Volume 260.8 Å³ per formula unit, formation energy -3.593 eV/atom

---

Er12Co7
Space group P2_1/c (No. 14), 38 atoms in the conventional cell
Cell: a = 8.189 Å, b = 10.991 Å, c = 10.900 Å, β = 124.48 °
Er ×4 at 0.7685 0.7050 0.5396; neighbours 5 Co at 2.90–3.05 Å, 11 Er at 3.34–4.72 Å
Er ×4 at 0.5017 0.8431 0.6603; neighbours 5 Co at 2.79–3.85 Å, 10 Er at 3.29–3.53 Å
Er ×4 at 0.1429 0.0046 0.3511; neighbours 6 Co at 2.80–3.88 Å, 10 Er at 3.26–4.03 Å
Er ×4 at 0.2264 0.9264 0.0879; neighbours 5 Co at 2.78–3.38 Å, 10 Er at 3.29–4.03 Å
Er ×4 at 0.7470 0.2978 0.6725; neighbours 5 Co at 2.72–3.54 Å, 10 Er at 3.29–4.58 Å
Er ×4 at 0.7241 0.9287 0.3002; neighbours 5 Co at 2.72–3.00 Å, 11 Er at 3.26–4.72 Å
Co ×2 at 0.5000 0.5000 0.5000; neighbours 8 Er at 2.81–3.00 Å
Co ×4 at 0.0883 0.6612 0.0336; neighbours 1 Co at 2.32 Å, 9 Er at 2.72–3.54 Å
Co ×4 at 0.5081 0.4056 0.0958; neighbours 9 Er at 2.72–3.85 Å, 1 Co at 2.89 Å
Co ×4 at 0.9096 0.8040 0.8460; neighbours 1 Co at 2.32 Å, 9 Er at 2.78–3.88 Å
Volume 404.3 Å³ per formula unit, formation energy -0.192 eV/atom

---

GdVB4
Space group Pbam (No. 55), 24 atoms in the conventional cell
Cell: a = 6.013 Å, b = 11.646 Å, c = 3.476 Å
Gd ×4 at 0.6240 0.8485 0.5000; neighbours 14 B at 2.64–2.78 Å, 4 V at 3.10–3.13 Å, 5 Gd at 3.48–3.83 Å
V ×4 at 0.6267 0.5826 0.5000; neighbours 10 B at 2.30–2.33 Å, 3 V at 2.45–3.48 Å, 4 Gd at 3.10–3.13 Å
B ×4 at 0.7848 0.6853 0.0000; neighbours 3 B at 1.84–1.85 Å, 2 V at 2.31 Å, 4 Gd at 2.71–2.75 Å
B ×4 at 0.8634 0.5327 0.0000; neighbours 3 B at 1.76–1.84 Å, 2 V at 2.32 Å, 4 Gd at 2.72–2.76 Å
B ×4 at 0.8860 0.9532 0.0000; neighbours 3 B at 1.75–1.77 Å, 4 V at 2.30 Å, 2 Gd at 2.64 Å
B ×4 at 0.9766 0.8085 0.0000; neighbours 3 B at 1.77–1.85 Å, 2 V at 2.33 Å, 4 Gd at 2.67–2.78 Å
Volume 60.9 Å³ per formula unit, formation energy -0.714 eV/atom

---

NaY2F7
Space group R-3m (No. 166), 30 atoms in the conventional cell
Cell: a = 3.906 Å, c = 31.682 Å
Na ×3 at 0.0000 0.0000 0.0000; neighbours 8 F at 2.46–2.58 Å
Y ×6 at 0.3333 0.6667 0.0979; neighbours 8 F at 2.12–2.31 Å
F ×6 at 0.6667 0.3333 0.1129; neighbours 3 Y at 2.30 Å
F ×6 at 0.6667 0.3333 0.2518; neighbours 3 Y at 2.31 Å, 1 Na at 2.58 Å
F ×3 at 0.3333 0.6667 0.1667; neighbours 2 Y at 2.18 Å
F ×6 at 0.3333 0.6667 0.0310; neighbours 1 Y at 2.12 Å, 3 Na at 2.46 Å
Volume 139.5 Å³ per formula unit, formation energy -4.147 eV/atom

---

Mg5Bi
Space group Cm (No. 8), 12 atoms in the conventional cell
Cell: a = 11.894 Å, b = 3.345 Å, c = 7.546 Å, β = 106.28 °
Mg ×2 at 0.0042 0.0000 0.9937; neighbours 10 Mg at 3.12–3.34 Å, 2 Bi at 3.31 Å
Mg ×2 at 0.1670 0.5000 0.3345; neighbours 3 Bi at 3.20–3.26 Å, 9 Mg at 3.21–3.34 Å
Mg ×2 at 0.0572 0.0000 0.6115; neighbours 10 Mg at 3.12–3.34 Å, 2 Bi at 3.19 Å
Mg ×2 at 0.3301 0.0000 0.6738; neighbours 11 Mg at 3.15–3.34 Å, 1 Bi at 3.24 Å
Mg ×2 at 0.2180 0.5000 0.9387; neighbours 10 Mg at 3.15–3.34 Å, 2 Bi at 3.27 Å
Bi ×2 at 0.3904 0.0000 0.2811; neighbours 10 Mg at 3.19–3.31 Å, 2 Bi at 3.34 Å
Volume 144.1 Å³ per formula unit, formation energy -0.027 eV/atom

---

Mg6CoMnO8
Space group P4/mmm (No. 123), 16 atoms in the conventional cell
Cell: a = 4.231 Å, c = 8.455 Å
Mg ×1 at 0.0000 0.0000 0.0000; neighbours 6 O at 2.11 Å
Mg ×1 at 0.0000 0.0000 0.5000; neighbours 6 O at 2.11 Å
Mg ×4 at 0.0000 0.5000 0.7471; neighbours 6 O at 2.09–2.14 Å
Mn ×1 at 0.5000 0.5000 0.0000; neighbours 6 O at 2.12–2.15 Å
Co ×1 at 0.5000 0.5000 0.5000; neighbours 6 O at 2.07–2.12 Å
O ×2 at 0.5000 0.5000 0.7454; neighbours 1 Co at 2.07 Å, 4 Mg at 2.12 Å, 1 Mn at 2.15 Å
O ×2 at 0.0000 0.0000 0.7500; neighbours 6 Mg at 2.11 Å
O ×2 at 0.0000 0.5000 0.0000; neighbours 2 Mn at 2.12 Å, 4 Mg at 2.12–2.14 Å
O ×2 at 0.0000 0.5000 0.5000; neighbours 4 Mg at 2.09–2.12 Å, 2 Co at 2.12 Å
Volume 151.4 Å³ per formula unit, formation energy -2.740 eV/atom
Same arrangement of atoms: KMg6YO8, CaMg6CrO8, Mg6CrTiO8, Mg6YCrO8